Crystal structure (computed, from a machine-learned potential, ±1.2 kcal/mol per atom)

### DyPd2Ge
Space group Pnma (No. 62), 16 atoms in the conventional cell
Cell: a = 7.383 Å, b = 6.988 Å, c = 5.504 Å
Dy ×4 at 0.9675 0.7500 0.8554; neighbours 5 Ge at 2.96–3.73 Å, 10 Pd at 3.00–3.53 Å, 4 Dy at 3.87 Å
Ge ×4 at 0.6191 0.7500 0.1458; neighbours 6 Pd at 2.50–2.63 Å, 5 Dy at 2.96–3.73 Å
Pd ×8 at 0.8200 0.5512 0.4100; neighbours 3 Ge at 2.50–2.63 Å, 4 Pd at 2.78–3.03 Å, 5 Dy at 3.00–3.53 Å
Volume 71.0 Å³ per formula unit, formation energy -91 kcal/mol